## Mixtures of solids and their lowest-energy products at 0 K (computed, machine-learned potential)

Na2Te + PuTe2: no products of lower energy found
Li2O + Rh2O3 -> 2 LiRhO2   -1.01 ± 0.13 eV
LiBr + CeBr3: no products of lower energy found
3 EuBr3 + La -> 3 EuBr2 + LaBr3   -8.10 ± 0.3 eV
Y2Se3 + 3 Ca -> 2 Y + 3 CaSe   -2.90 ± 0.3 eV
3 PdS + 2 Ac -> 3 Pd + Ac2S3   -9.79 ± 0.7 eV
2 Re2O7 + 7 Ti -> 4 Re + 7 TiO2   -42.16 ± 0.5 eV
CaI2 + GeI2: no products of lower energy found
2 PmI3 + 3 Eu -> 2 Pm + 3 EuI2   -4.88 ± 0.2 eV
24 HF + 24 GeF2 -> 3 Ge + 7 Ge3F8 + 8 H3F2   -2.43 ± 2 eV

* * *

## Reactions of solids, 0 K

Na2Te + MgI2 → 2 NaI + MgTe
Formation energies (eV): Na2Te -3.332; MgI2 -3.808; NaI -3.005; MgTe -2.151.
ΔE = 2×(-3.005) + 1×(-2.151) − 1×(-3.332) − 1×(-3.808) ≈ -1.02 ± 0.18 eV

BeBr2 + BaTe → BeTe + BaBr2
Formation energies (eV): BeBr2 -3.672; BaTe -4.203; BeTe -1.117; BaBr2 -7.747.
ΔE = 1×(-1.117) + 1×(-7.747) − 1×(-3.672) − 1×(-4.203) ≈ -0.99 ± 0.15 eV

2 LiCl + Na2Te → Li2Te + 2 NaCl
Formation energies (eV): LiCl -4.25; Na2Te -3.33; Li2Te -3.60; NaCl -4.28.
ΔE = 1×(-3.60) + 2×(-4.28) − 2×(-4.25) − 1×(-3.33) = -0.33 ± 0.2 eV

Na2O + MgS → Na2S + MgO
Formation energies (eV): Na2O -4.29; MgS -3.49; Na2S -3.85; MgO -6.26.
ΔE = 1×(-3.85) + 1×(-6.26) − 1×(-4.29) − 1×(-3.49) = -2.33 ± 0.11 eV

3 Cs2O + 2 YI3 → 6 CsI + Y2O3
Formation energies (eV): Cs2O -3.52; YI3 -6.54; CsI -3.61; Y2O3 -19.94.
ΔE = 6×(-3.61) + 1×(-19.94) − 3×(-3.52) − 2×(-6.54) = -17.96 ± 0.3 eV

2 ScI3 + La2O3 → Sc2O3 + 2 LaI3
Formation energies (eV): ScI3 -5.20; La2O3 -18.57; Sc2O3 -19.93; LaI3 -6.98.
ΔE = 1×(-19.93) + 2×(-6.98) − 2×(-5.20) − 1×(-18.57) = -4.92 ± 0.2 eV

* * *

Na2Te + 2 AgBr = 2 NaBr + Ag2Te   -56 ± 5 kcal/mol
2 K3N + Sc2Se3 = 3 K2Se + 2 ScN   -325 ± 10 kcal/mol
3 BaF2 + 2 YBr3 = 3 BaBr2 + 2 YF3   -96 ± 3 kcal/mol

* * *

## Mixtures of solids and their lowest-energy products at 0 K

Na2Te + Ga: no products of lower energy found

Tb2O3 + Ir: no products of lower energy found

3 NiO + 2 In -> 3 Ni + In2O3
Formation energies (eV): NiO -2.459; In 0.000; Ni 0.000; In2O3 -9.625.
ΔE = 3×(0.000) + 1×(-9.625) − 3×(-2.459) − 2×(0.000) ≈ -2.25 ± 0.16 eV

BeCl2 + HgCl2: no products of lower energy found

AgF + ZnF2: no products of lower energy found

EuI2 + SbI3: no products of lower energy found